# Relaxed crystal structures (calculated, machine-learned potential, ±0.03 eV/atom)

Li3Co2O5
Space group C2/m (No. 12), 40 atoms in the conventional cell
Cell: a = 19.985 Å, b = 2.802 Å, c = 5.691 Å, β = 97.43 °
Li ×4 at 0.0943 0.0000 0.2868
Li ×2 at 0.0000 0.5000 0.5000
Li ×4 at 0.1997 0.5000 0.1008
Li ×2 at 0.0000 0.5000 0.0000
Co ×4 at 0.0974 0.0000 0.8017
Co ×4 at 0.3000 0.0000 0.4005
O ×4 at 0.1040 0.5000 0.5742
O ×4 at 0.0079 0.0000 0.7517
O ×4 at 0.2038 0.0000 0.3739
O ×4 at 0.3041 0.5000 0.1751
O ×4 at 0.3988 0.0000 0.9760
Volume 79.0 Å³ per formula unit, formation energy -1.713 eV/atom

Sr2TbSnO6
Space group Pn-3 (No. 201), 40 atoms in the conventional cell, origin choice 2
Cell: a = 8.228 Å
Sr ×2 at 0.2500 0.2500 0.2500
Sr ×6 at 0.7500 0.7500 0.2500
Tb ×4 at 0.0000 0.0000 0.0000
Sn ×4 at 0.5000 0.5000 0.5000
O ×24 at 0.9713 0.0331 0.2551
Volume 139.2 Å³ per formula unit, formation energy -2.969 eV/atom
Same arrangement of atoms: Ba2LaNbO6, Sr2InBiO6, Ba2PrNbO6, Ba2PrSbO6